# Crystal structures (calculated, from a machine-learned potential, ±0.05 eV per atom)

PrVO3
Space group Pm-3m (No. 221), 5 atoms in the conventional cell
Cell: a = 3.853 Å
Pr ×1 at 0.0000 0.0000 0.0000
V ×1 at 0.5000 0.5000 0.5000
O ×3 at 0.0000 0.5000 0.5000
Volume 57.2 Å³ per formula unit, formation energy -15.72 eV per formula unit
Same arrangement of atoms: BaPaO3, NpOsO3, LaVO3, KOsO3

DyCuGe
Space group P-6m2 (No. 187), 3 atoms in the conventional cell
Cell: a = 4.177 Å, c = 3.727 Å
Dy ×1 at 0.6667 0.3333 0.5000
Cu ×1 at 0.0000 0.0000 0.0000
Ge ×1 at 0.3333 0.6667 0.0000
Volume 56.3 Å³ per formula unit, formation energy -2.18 eV per formula unit
Same arrangement of atoms: HoCuGe, TmNiAs, NdFeGe, UCuGe